Mixtures of solids and their lowest-energy products at 0 K (computed, machine-learned potential)

Sb2Se3 + MnSe -> MnSb2Se4   -2 ± 5 kcal/mol
WTe2 + Er2Te3: no products of lower energy found
SrTe + Ga2Te3 -> SrGa2Te4   -4 ± 5 kcal/mol

* * *

CdI2 + 2 K -> Cd + 2 KI   -4.68 ± 0.1 eV
Si3N4 + TbN: no products of lower energy found
Ho2S3 + Gd2S3: no products of lower energy found
CdO + Hg: no products of lower energy found
PdTe + Tm2Te3: no products of lower energy found
2 TlI3 + Pt -> Tl2PtI6   -0.93 ± 0.18 eV
Rb2S + K2S -> 2 RbKS   -0.07 ± 0.14 eV
SiCl4 + 2 Ba -> Si + 2 BaCl2   -10.53 ± 0.14 eV
Na2O + Dy2O3 -> 2 NaDyO2   -1.06 ± 0.13 eV
3 IrS2 + 4 Sm -> 3 Ir + 2 Sm2S3   -19.75 ± 0.4 eV

* * *

K2Se + Pb: no products of lower energy found
Tl2S + Cr2S3 ⟶ 2 TlCrS2   -7 ± 4 kcal/mol
OsO2 + Ta2O5: no products of lower energy found
LaF3 + KF ⟶ KLaF4   -5 ± 1 kcal/mol
SbCl3 + Pt: no products of lower energy found
MnS + Re: no products of lower energy found
3 PbS2 + 6 Pd ⟶ PbS + 3 PdS + Pd3Pb2S2   -91 ± 12 kcal/mol
UF6 + 2 Pr ⟶ U + 2 PrF3   -278 ± 4 kcal/mol
NaBr + AgBr: no products of lower energy found
YbBr3 + HBr: no products of lower energy found

* * *

Ir2S3 + B2S3: no products of lower energy found
Tm2Se3 + Sm2Se3: no products of lower energy found
2 YCl3 + 3 Sr ⟶ 2 Y + 3 SrCl2   −114 ± 5 kcal/mol
EuBr2 + Pa: no products of lower energy found
AcBr3 + Nb: no products of lower energy found
2 IrF3 + Mo ⟶ 2 Ir + MoF6   −128 ± 4 kcal/mol
InI3 + CoI2: no products of lower energy found
3 PuF4 + 4 Tb ⟶ 3 Pu + 4 TbF3   −310 ± 9 kcal/mol
MgSe + Rh: no products of lower energy found
MnSe + Pb: no products of lower energy found

* * *

LaI3 + CdI2: no products of lower energy found
PrF3 + PbF2: no products of lower energy found
Pr2O3 + Eu: no products of lower energy found

* * *

AsI3 + PtI4: no products of lower energy found
PuF4 + IrF3: no products of lower energy found
3 Re2O7 + 14 Sc ⟶ 6 Re + 7 Sc2O3   -99.47 ± 0.8 eV
InF3 + Pd: no products of lower energy found
Nd2Se3 + Th ⟶ 2 NdSe + ThSe   -1.08 ± 0.2 eV
11 PtI4 + 22 Fe ⟶ 19 FeI2 + 3 FePt3 + 2 PtI3   -19.65 ± 0.8 eV
EuSe + MnSe: no products of lower energy found
CsF + Cd: no products of lower energy found